Mixtures of solids and their lowest-energy products at 0 K (computed, machine-learned potential)

GeTe + PuTe2 ⟶ Ge + PuTe3   -2 ± 18 kJ/mol
K2Se + MoSe2: no products of lower energy found
Dy2S3 + 2 Tb ⟶ Dy + DyS + 2 TbS   -174 ± 20 kJ/mol
Si3N4 + Ge3N4: no products of lower energy found
2 RuF3 + 3 Ba ⟶ 2 Ru + 3 BaF2   -2369 ± 20 kJ/mol
TbBr3 + Ce ⟶ Tb + CeBr3   -83 ± 10 kJ/mol
SrSe + TiSe2: no products of lower energy found
CrO3 + 2 Tb ⟶ Cr + Tb2O3   -1273 ± 11 kJ/mol